## Relaxed crystal structure (calculated, machine-learned potential, ±5 kJ/mol per atom)

Be10Ru3
Space group Cm (No. 8), 52 atoms in the conventional cell
Cell: a = 7.867 Å, b = 11.180 Å, c = 6.662 Å, β = 119.86 °
Be ×2 at 0.5367 0.5000 0.7766; neighbours 4 Be at 2.32–2.35 Å, 6 Ru at 2.44–2.71 Å
Be ×2 at 0.6693 0.5000 0.1757; neighbours 6 Be at 2.20–2.32 Å, 3 Ru at 2.36 Å
Be ×4 at 0.8887 0.8830 0.0103; neighbours 6 Be at 2.24–2.37 Å, 5 Ru at 2.43–2.74 Å
Be ×2 at 0.8743 0.5000 0.0417; neighbours 6 Be at 2.20–2.35 Å, 2 Ru at 2.39 Å
Be ×4 at 0.1624 0.8279 0.3310; neighbours 5 Be at 2.11–2.38 Å, 3 Ru at 2.32–2.45 Å
Be ×2 at 0.1553 0.5000 0.0109; neighbours 4 Be at 2.13–2.32 Å, 2 Ru at 2.30–2.55 Å
Be ×2 at 0.1919 0.5000 0.3492; neighbours 6 Be at 2.13–2.37 Å, 4 Ru at 2.27–2.62 Å
Be ×4 at 0.1364 0.8425 0.6300; neighbours 3 Be at 2.11–2.33 Å, 4 Ru at 2.31–2.45 Å
Be ×2 at 0.8416 0.5000 0.5968; neighbours 2 Ru at 2.28–2.39 Å
Be ×4 at 0.9744 0.6425 0.3620; neighbours 5 Be at 2.25–2.39 Å, 3 Ru at 2.34–2.49 Å
Be ×4 at 0.9802 0.6855 0.0144; neighbours 3 Ru at 2.21–2.65 Å, 5 Be at 2.25–2.39 Å
Be ×4 at 0.0610 0.3312 0.7362; neighbours 4 Ru at 2.16–2.52 Å, 4 Be at 2.25–2.37 Å
Be ×4 at 0.3153 0.3230 0.2822; neighbours 5 Be at 2.19–2.34 Å, 3 Ru at 2.28–2.32 Å
Ru ×2 at 0.4916 0.5000 0.3771; neighbours 13 Be at 2.27–2.55 Å, 2 Ru at 3.30 Å
Ru ×2 at 0.1560 0.5000 0.6664; neighbours 10 Be at 2.16–2.71 Å, 2 Ru at 2.52 Å
Ru ×4 at 0.6945 0.6786 0.0038; neighbours 12 Be at 2.21–2.74 Å, 2 Ru at 2.70–3.49 Å
Ru ×4 at 0.8285 0.1827 0.6330; neighbours 11 Be at 2.29–2.65 Å, 4 Ru at 2.52–3.49 Å
Volume 127.0 Å³ per formula unit, formation energy -165 kJ/mol

* * *

## Relaxed crystal structures (±1.2 kcal/mol per atom)

Be3Ru
Space group I4/mmm (No. 139), 8 atoms in the conventional cell
Cell: a = 3.152 Å, c = 7.501 Å
Be ×4 at 0.0000 0.5000 0.2500; neighbours 4 Be at 2.23 Å, 4 Ru at 2.45 Å
Be ×2 at 0.5000 0.5000 0.0000; neighbours 4 Ru at 2.23 Å
Ru ×2 at 0.5000 0.5000 0.5000; neighbours 12 Be at 2.23–2.45 Å, 4 Ru at 3.15 Å
Volume 37.3 Å³ per formula unit, formation energy -30 kcal/mol

---

Be3Ru2
Space group Ia-3 (No. 206), 80 atoms in the conventional cell
Cell: a = 9.557 Å
Be ×48 at 0.6008 0.7891 0.6527; neighbours 3 Be at 2.07–2.28 Å, 5 Ru at 2.23–2.78 Å
Ru ×24 at 0.8825 0.5000 0.7500; neighbours 8 Be at 2.23–2.78 Å, 6 Ru at 2.64–2.93 Å
Ru ×8 at 0.5000 0.5000 0.5000; neighbours 6 Ru at 2.64 Å, 6 Be at 2.67 Å
Volume 54.6 Å³ per formula unit, formation energy 16 kcal/mol

---

BeRu3
Space group I4/mmm (No. 139), 8 atoms in the conventional cell
Cell: a = 3.578 Å, c = 7.828 Å
Be ×2 at 0.5000 0.5000 0.5000; neighbours 12 Ru at 2.53–2.65 Å
Ru ×4 at 0.0000 0.5000 0.2500; neighbours 12 Ru at 2.53–3.58 Å, 4 Be at 2.65 Å
Ru ×2 at 0.5000 0.5000 0.0000; neighbours 4 Be at 2.53 Å, 12 Ru at 2.65–3.58 Å
Volume 50.1 Å³ per formula unit, formation energy 14 kcal/mol

---

Be17Ru3
Space group Im-3 (No. 204), 160 atoms in the conventional cell
Cell: a = 11.280 Å
Be ×12 at 0.5000 0.5000 0.9040; neighbours 7 Be at 2.17–2.29 Å, 2 Ru at 2.41 Å
Be ×12 at 0.5000 0.0000 0.6947; neighbours 8 Be at 2.04–2.21 Å, 2 Ru at 2.61 Å
Be ×16 at 0.6639 0.6639 0.6639; neighbours 6 Be at 2.11–2.16 Å, 3 Ru at 2.43 Å
Be ×24 at 0.2321 0.0933 0.0000; neighbours 6 Be at 2.11–2.21 Å, 3 Ru at 2.40–2.49 Å
Be ×24 at 0.4039 0.3486 0.0000; neighbours 9 Be at 2.04–2.29 Å, 3 Ru at 2.50–2.52 Å
Be ×48 at 0.6142 0.8408 0.7014; neighbours 7 Be at 2.11–2.22 Å, 3 Ru at 2.39–2.46 Å
Ru ×24 at 0.6876 0.8013 0.5000; neighbours 16 Be at 2.39–2.61 Å
Volume 179.4 Å³ per formula unit, formation energy -124 kcal/mol

---

BeSc2Ru
Space group Fm-3m (No. 225), 16 atoms in the conventional cell
Cell: a = 6.368 Å
Sc ×8 at 0.7500 0.7500 0.2500; neighbours 4 Ru at 2.76 Å, 4 Be at 2.76 Å, 6 Sc at 3.18 Å
Be ×4 at 0.5000 0.5000 0.5000; neighbours 8 Sc at 2.76 Å
Ru ×4 at 0.5000 0.5000 0.0000; neighbours 8 Sc at 2.76 Å
Volume 64.6 Å³ per formula unit, formation energy -30 kcal/mol

---

BeTaRu2
Space group Fm-3m (No. 225), 16 atoms in the conventional cell
Cell: a = 5.987 Å
Ta ×4 at 0.0000 0.5000 0.0000; neighbours 8 Ru at 2.59 Å, 6 Be at 2.99 Å, 12 Ta at 4.23 Å
Be ×4 at 0.0000 0.5000 0.5000; neighbours 8 Ru at 2.59 Å, 6 Ta at 2.99 Å
Ru ×8 at 0.2500 0.2500 0.7500; neighbours 4 Be at 2.59 Å, 4 Ta at 2.59 Å, 6 Ru at 2.99 Å
Volume 53.7 Å³ per formula unit, formation energy -34 kcal/mol

---

BeS
Space group F-43m (No. 216), 8 atoms in the conventional cell
Cell: a = 4.842 Å
Be ×4 at 0.2500 0.2500 0.7500; neighbours 4 S at 2.10 Å
S ×4 at 0.5000 0.0000 0.5000; neighbours 4 Be at 2.10 Å
Volume 28.4 Å³ per formula unit, formation energy -62 kcal/mol

---

BeZn3S4
Space group R3m (No. 160), 24 atoms in the conventional cell
Cell: a = 3.719 Å, c = 36.642 Å
Be ×3 at 0.6667 0.3333 0.5839; neighbours 4 S at 2.08–2.23 Å
Zn ×3 at 0.3333 0.6667 0.6637; neighbours 4 S at 2.31 Å
Zn ×3 at 0.3333 0.6667 0.4169; neighbours 4 S at 2.31 Å
Zn ×3 at 0.0000 0.0000 0.5036; neighbours 4 S at 2.31–2.33 Å
S ×3 at 0.6667 0.3333 0.3937; neighbours 4 Zn at 2.31 Å
S ×3 at 0.3333 0.6667 0.4802; neighbours 4 Zn at 2.31 Å
S ×3 at 0.0000 0.0000 0.5672; neighbours 3 Be at 2.23 Å, 1 Zn at 2.33 Å
S ×3 at 0.6667 0.3333 0.6407; neighbours 1 Be at 2.08 Å, 3 Zn at 2.31 Å
Volume 146.3 Å³ per formula unit, formation energy -198 kcal/mol